Relaxed crystal structure (calculated, ±0.05 eV per atom)

Sc3Sn
Space group Pm-3m (No. 221), 4 atoms in the conventional cell
Cell: a = 4.483 Å
Sc ×3 at 0.0000 0.5000 0.5000
Sn ×1 at 0.0000 0.0000 0.0000
Volume 90.1 Å³ per formula unit, formation energy −1.78 eV per formula unit